# Relaxed crystal structures (calculated, ±0.05 eV/atom)

### Ba2SrUO6
Space group Fm-3m (No. 225), 40 atoms in the conventional cell
Cell: a = 8.861 Å
Ba ×8 at 0.2500 0.2500 0.7500; neighbours 12 O at 3.14 Å
Sr ×4 at 0.0000 0.5000 0.0000; neighbours 6 O at 2.37 Å
U ×4 at 0.0000 0.0000 0.0000; neighbours 6 O at 2.06 Å
O ×24 at 0.0000 0.5000 0.2672; neighbours 1 U at 2.06 Å, 1 Sr at 2.37 Å, 4 Ba at 3.14 Å
Volume 173.9 Å³ per formula unit, formation energy -3.333 eV/atom
Same arrangement of atoms: Cs2KSmCl6, Na2LiYF6, K2LiDyCl6, K2CuYI6

### Na2Sc3Ta5Si6S6O48
Space group P1 (No. 1), 210 atoms in the conventional cell
Cell: a = 8.732 Å, b = 15.157 Å, c = 22.507 Å, α = 90.11 °, β = 90.51 °, γ = 90.22 °
Na: neighbours 5 to 6 O at 2.25–2.91 Å
Sc: neighbours 6 O at 1.86–2.30 Å
Ta: neighbours 6 O at 1.81–2.25 Å
Si: neighbours 4 O at 1.55–1.70 Å
S: neighbours 4 O at 1.43–1.53 Å
O: neighbours 0 to 1 Si at 1.55–1.70 Å, 0 to 1 Sc at 1.86–2.30 Å, 0 to 1 Na at 2.25–2.91 Å, 0 to 1 S at 1.43–1.53 Å, 0 to 1 Ta at 1.81–2.25 Å
Volume 992.9 Å³ per formula unit, formation energy -2.615 eV/atom

### Fe4H14O13
Space group P1 (No. 1), 31 atoms in the conventional cell
Cell: a = 6.565 Å, b = 6.575 Å, c = 6.575 Å, α = 109.02 °, β = 109.53 °, γ = 109.64 °
Fe ×1 at 0.5023 0.0014 0.0069; neighbours 6 O at 2.00–2.09 Å
Fe ×1 at 0.4988 0.4957 0.4998; neighbours 6 O at 2.01–2.05 Å
Fe ×1 at 0.9977 0.4962 0.9954; neighbours 6 O at 2.00–2.07 Å
Fe ×1 at 0.9993 0.0067 0.5040; neighbours 6 O at 1.99–2.12 Å
H ×1 at 0.6219 0.4428 0.1774; neighbours 1 O at 0.98 Å
H ×1 at 0.3699 0.5445 0.8255; neighbours 1 O at 0.99 Å
H ×1 at 0.2509 0.3014 0.9523; neighbours 1 O at 0.98 Å
H ×1 at 0.7444 0.6861 0.0579; neighbours 1 O at 0.98 Å
H ×1 at 0.4413 0.1247 0.6813; neighbours 1 O at 0.98 Å
H ×1 at 0.7054 0.2619 0.5549; neighbours 1 O at 0.98 Å
H ×1 at 0.3102 0.7594 0.4462; neighbours 1 O at 0.98 Å
H ×1 at 0.5483 0.8534 0.3106; neighbours 1 O at 0.98 Å
H ×1 at 0.1843 0.9455 0.1337; neighbours 1 O at 0.98 Å
H ×1 at 0.9455 0.7958 0.7487; neighbours 1 O at 0.98 Å
H ×1 at 0.8063 0.0464 0.8628; neighbours 1 O at 0.98 Å
H ×1 at 0.0492 0.2026 0.2556; neighbours 1 O at 0.98 Å
H ×1 at 0.9391 0.5584 0.4095; neighbours 1 O at 0.96 Å
H ×1 at 0.1583 0.5674 0.5945; neighbours 1 O at 0.96 Å
O ×1 at 0.4979 0.3143 0.1836; neighbours 1 H at 0.98 Å, 2 Fe at 2.02 Å
O ×1 at 0.4818 0.6736 0.8082; neighbours 1 H at 0.99 Å, 2 Fe at 2.05 Å
O ×1 at 0.1380 0.3195 0.8255; neighbours 1 H at 0.98 Å, 2 Fe at 2.00–2.04 Å
O ×1 at 0.8649 0.6737 0.1826; neighbours 1 H at 0.98 Å, 2 Fe at 2.03–2.12 Å
O ×1 at 0.3091 0.9922 0.6766; neighbours 1 H at 0.98 Å, 2 Fe at 2.02–2.09 Å
O ×1 at 0.6799 0.3624 0.6811; neighbours 1 H at 0.98 Å, 2 Fe at 2.01 Å
O ×1 at 0.3094 0.6282 0.3192; neighbours 1 H at 0.98 Å, 2 Fe at 2.03 Å
O ×1 at 0.6790 0.9878 0.3163; neighbours 1 H at 0.98 Å, 2 Fe at 1.99–2.03 Å
O ×1 at 0.1825 0.8191 0.0009; neighbours 1 H at 0.98 Å, 2 Fe at 2.02–2.04 Å
O ×1 at 0.8172 0.8078 0.6300; neighbours 1 H at 0.98 Å, 2 Fe at 2.02 Å
O ×1 at 0.8104 0.1738 0.9963; neighbours 1 H at 0.98 Å, 2 Fe at 2.00–2.07 Å
O ×1 at 0.1773 0.1843 0.3667; neighbours 1 H at 0.98 Å, 2 Fe at 2.00–2.03 Å
O ×1 at 0.9796 0.4732 0.4960; neighbours 2 H at 0.96 Å
Volume 219.1 Å³ per formula unit, formation energy -1.270 eV/atom